# Crystal structure (computed, machine-learned potential, ±0.7 kcal/mol per atom)

### Ga2RhC4Cl7O4
Space group P-1 (No. 2), 36 atoms in the conventional cell
Cell: a = 9.499 Å, b = 9.563 Å, c = 10.014 Å, α = 76.52 °, β = 77.97 °, γ = 65.63 °
Ga ×2 at 0.8090 0.1628 0.1758
Ga ×2 at 0.5675 0.7052 0.5726
Rh ×1 at 0.0000 0.5000 0.5000
Rh ×1 at 0.5000 0.0000 0.0000
C ×2 at 0.0073 0.7050 0.4872
C ×2 at 0.9681 0.4701 0.7032
C ×2 at 0.3530 0.2179 0.9816
C ×2 at 0.6498 0.0638 0.8600
Cl ×2 at 0.6597 0.8141 0.6797
Cl ×2 at 0.3837 0.5352 0.3435
Cl ×2 at 0.6367 0.7471 0.3531
Cl ×2 at 0.8944 0.9236 0.1508
Cl ×2 at 0.3037 0.8405 0.5933
Cl ×2 at 0.0142 0.7522 0.8232
Cl ×2 at 0.3682 0.6819 0.9493
O ×2 at 0.9878 0.1772 0.5244
O ×2 at 0.2701 0.3432 0.9692
O ×2 at 0.7341 0.1016 0.7787
O ×2 at 0.9491 0.4494 0.8196
Volume 399.6 Å³ per formula unit, formation energy -437 kcal/mol